## Relaxed crystal structures (calculated, machine-learned potential, ±0.7 kcal/mol per atom)

VNS2O8
Space group C2/m (No. 12), 24 atoms in the conventional cell
Cell: a = 7.940 Å, b = 5.092 Å, c = 8.344 Å, β = 99.05 °
V ×2 at 0.5000 0.5000 0.5000
S ×4 at 0.3845 0.0000 0.6860
N ×2 at 0.0000 0.0000 0.0000
O ×4 at 0.2424 0.0000 0.5439
O ×8 at 0.4924 0.7661 0.6606
O ×4 at 0.3317 0.0000 0.8388
Volume 166.6 Å³ per formula unit, formation energy -307 kcal/mol

NaPb4V3O12
Space group P6_3 (No. 173), 40 atoms in the conventional cell
Cell: a = 9.961 Å, c = 7.259 Å
Na ×2 at 0.6667 0.3333 0.4949
V ×6 at 0.6201 0.0182 0.2507
Pb ×6 at 0.7528 0.7484 0.2582
Pb ×2 at 0.3333 0.6667 0.4758
O ×6 at 0.9067 0.6434 0.0611
O ×6 at 0.0749 0.3281 0.9306
O ×6 at 0.5988 0.4943 0.2675
O ×6 at 0.5146 0.8208 0.2417
Volume 311.9 Å³ per formula unit, formation energy -909 kcal/mol

EuBr3
Space group P2_1/m (No. 11), 8 atoms in the conventional cell
Cell: a = 7.434 Å, b = 3.980 Å, c = 8.163 Å, β = 98.67 °
Eu ×2 at 0.3632 0.7500 0.7345
Br ×2 at 0.3040 0.2500 0.4636
Br ×2 at 0.1097 0.2500 0.8113
Br ×2 at 0.6244 0.2500 0.8779
Volume 119.4 Å³ per formula unit, formation energy -174 kcal/mol

KLuTa2O7
Space group Imma (No. 74), 44 atoms in the conventional cell
Cell: a = 7.284 Å, b = 7.421 Å, c = 10.590 Å
K ×4 at 0.2500 0.7500 0.2500
Lu ×4 at 0.5000 0.0000 0.0000
Ta ×4 at 0.2500 0.7500 0.7500
Ta ×4 at 0.5000 0.0000 0.5000
O ×4 at 0.0000 0.7500 0.4127
O ×4 at 0.0000 0.7500 0.6844
O ×4 at 0.5000 0.2500 0.5585
O ×16 at 0.7001 0.0629 0.3793
Volume 143.1 Å³ per formula unit, formation energy -800 kcal/mol